## Solid-state reactions, energies at 0 K (computed)

2 ScI3 + La2Te3 ⟶ Sc2Te3 + 2 LaI3
Formation energies (kJ/mol): ScI3 -501; La2Te3 -882; Sc2Te3 -690; LaI3 -673.
ΔE = 1×(-690) + 2×(-673) − 2×(-501) − 1×(-882) = -152 ± 40 kJ/mol

Na2S + ZnF2 ⟶ 2 NaF + ZnS
Formation energies (kJ/mol): Na2S -371.7; ZnF2 -772.5; NaF -576.3; ZnS -201.9.
ΔE = 2×(-576.3) + 1×(-201.9) − 1×(-371.7) − 1×(-772.5) ≈ -210 ± 13 kJ/mol

* * *

## Crystal structure (±0.7 kcal/mol per atom)

Cs3ScI6
Space group Fm-3m (No. 225), 40 atoms in the conventional cell
Cell: a = 12.696 Å
Cs ×8 at 0.7500 0.7500 0.7500; neighbours 12 I at 4.50 Å
Cs ×4 at 0.0000 0.0000 0.5000; neighbours 6 I at 3.50 Å
Sc ×4 at 0.5000 0.0000 0.5000; neighbours 6 I at 2.85 Å
I ×24 at 0.7245 0.0000 0.5000; neighbours 1 Sc at 2.85 Å, 5 Cs at 3.50–4.50 Å
Volume 511.6 Å³ per formula unit, formation energy -368 kcal/mol
Same arrangement of atoms: Cs3ErCl6, Rb3YF6, Ba3UO6, Rb3BiBr6

* * *

## Lowest-energy products of mixtures of solids, 0 K

ScI3 + Cr: no products of lower energy found
TbF3 + LuF3: no products of lower energy found
TaF5 + Pt: no products of lower energy found
MgS + Np → Mg + NpS   -0.32 ± 0.3 eV
GeI4 + IrI3: no products of lower energy found
CaO + Mo: no products of lower energy found
IrCl3 + TiCl4: no products of lower energy found
3 Ag2O + 2 Ce → 6 Ag + Ce2O3   -17.68 ± 0.2 eV

* * *

ScI3 + Ni: no products of lower energy found

BiCl3 + BaCl2: no products of lower energy found

Sb2S3 + Tb2S3: no products of lower energy found

CeCl3 + Zn: no products of lower energy found

Na2Te + Sb2Te3 -> 2 NaSbTe2
Formation energies (eV): Na2Te -3.33; Sb2Te3 -0.58; NaSbTe2 -1.99.
ΔE = 2×(-1.99) − 1×(-3.33) − 1×(-0.58) = -0.07 ± 0.2 eV

ZnS + IrS2: no products of lower energy found

* * *

ScI3 + Tl: no products of lower energy found
NaBr + Cs = Na + CsBr   -45 ± 6 kJ/mol
Bi2S3 + 2 Tm = 2 Bi + Tm2S3   -997 ± 20 kJ/mol
PbO2 + Tl2O3: no products of lower energy found
Cr2Te3 + La2Te3: no products of lower energy found
3 TlI + Ho = 3 Tl + HoI3   -210 ± 13 kJ/mol
MgF2 + 2 SbF5 = MgSb2F12   -59 ± 10 kJ/mol
2 KI + CoI2 = K2CoI4   -1 ± 5 kJ/mol

* * *

ScI3 + Lu → Sc + LuI3
Formation energies (kcal/mol): ScI3 -120; Lu 0; Sc 0; LuI3 -133.
ΔE = 1×(0) + 1×(-133) − 1×(-120) − 1×(0) = -13 ± 2 kcal/mol

KCl + Fe: no products of lower energy found

CeS2 + Pr → CeS + PrS
Formation energies (kcal/mol): CeS2 -146.5; Pr 0.0; CeS -109.6; PrS -109.0.
ΔE = 1×(-109.6) + 1×(-109.0) − 1×(-146.5) − 1×(0.0) ≈ -72 ± 3 kcal/mol

PtF4 + GeF4: no products of lower energy found

20 CeSe2 + Os → 2 Ce10Se19 + OsSe2
Formation energies (kcal/mol): CeSe2 -135.94; Os 0.00; Ce10Se19 -1352.00; OsSe2 -20.72.
ΔE = 2×(-1352.00) + 1×(-20.72) − 20×(-135.94) − 1×(0.00) ≈ -6 ± 40 kcal/mol

P3N5 + ScN: no products of lower energy found